CaMg6CdO8 polymorphs (calculated, machine-learned potential, ±2 kcal/mol)

A) P4/mmm, 166.6 Å³ per formula unit, relative energy 0.0 kcal/mol; a = 4.381 Å, c = 8.682 Å
   Ca: 6 O at 2.19–2.30 Å
   Mg: 6 O at 2.03–2.28 Å
   Cd: 6 O at 2.19–2.32 Å
   O: 2 to 6 Mg at 2.03–2.28 Å, 0 to 2 Ca at 2.19–2.30 Å, 0 to 2 Cd at 2.19–2.32 Å
B) P4/mmm, 167.6 Å³ per formula unit, relative energy 14.2 kcal/mol; a = 4.380 Å, c = 8.736 Å
   Ca: 6 O at 2.18 Å
   Mg: 6 O at 2.17–2.20 Å
   Cd: 6 O at 2.18 Å
   O: 0 to 2 Cd at 2.18 Å, 0 to 2 Ca at 2.18 Å, 4 to 6 Mg at 2.17–2.20 Å

* * *

CaMg6Cr polymorphs (±7 meV/atom)

1) Amm2, 190.1 Å³ per formula unit, relative energy 3 meV/atom
   Ca: 10 Mg at 3.23–3.27 Å, 2 Cr at 3.26 Å
   Mg: 8 Mg at 3.16–3.32 Å, 2 Cr at 3.20–3.33 Å, 2 Ca at 3.26 Å
   Mg: 8 Mg at 3.06–3.46 Å, 2 Cr at 3.13 Å, 2 Ca at 3.24 Å
   Mg: 10 Mg at 3.16–3.37 Å, 2 Ca at 3.23 Å
   Mg: 10 Mg at 3.15–3.38 Å, 2 Cr at 3.17 Å
   Cr: 10 Mg at 3.13–3.33 Å, 2 Ca at 3.26 Å
2) Amm2, 190.1 Å³ per formula unit, relative energy 0 meV/atom
   Ca: 10 Mg at 3.20–3.36 Å, 2 Cr at 3.21 Å
   Mg: 8 Mg at 3.13–3.37 Å, 2 Cr at 3.13 Å, 2 Ca at 3.20–3.36 Å
   Mg: 10 Mg at 3.17–3.37 Å, 2 Ca at 3.24 Å
   Mg: 2 Cr at 3.09–3.48 Å, 8 Mg at 3.13–3.34 Å, 2 Ca at 3.26 Å
   Mg: 10 Mg at 3.20–3.30 Å, 2 Cr at 3.25 Å
   Cr: 10 Mg at 3.09–3.48 Å, 2 Ca at 3.21 Å

* * *

CaMg6Cu polymorphs (±5 kJ/mol)

A) Amm2, 186.7 Å³ per formula unit, relative energy 0.1 kJ/mol
   Ca: 2 Cu at 3.18 Å, 10 Mg at 3.18–3.49 Å
   Mg: 1 Cu at 2.74 Å, 8 Mg at 3.02–3.33 Å, 2 Ca at 3.39–3.49 Å
   Mg: 2 Cu at 2.93 Å, 6 Mg at 2.96–3.17 Å, 2 Ca at 3.24 Å
   Mg: 8 Mg at 3.09–3.17 Å, 2 Ca at 3.18 Å
   Mg: 8 Mg at 3.11–3.33 Å, 2 Cu at 3.37 Å
   Cu: 8 Mg at 2.74–3.37 Å, 2 Ca at 3.18 Å
B) Amm2, 185.2 Å³ per formula unit, relative energy 0.0 kJ/mol
   Ca: 10 Mg at 3.17–3.64 Å, 2 Cu at 3.24 Å
   Mg: 7 Mg at 2.96–3.20 Å, 2 Cu at 2.97 Å, 2 Ca at 3.17–3.64 Å
   Mg: 8 Mg at 3.09–3.17 Å, 2 Ca at 3.18 Å
   Mg: 1 Cu at 2.77 Å, 8 Mg at 2.96–3.41 Å, 2 Ca at 3.33 Å
   Mg: 10 Mg at 3.12–3.41 Å, 2 Cu at 3.21 Å
   Cu: 8 Mg at 2.77–3.21 Å, 2 Ca at 3.24 Å

* * *

CaMg6CuO8 polymorphs (±7 meV/atom)

A) P4/mmm, 158.0 Å³ per formula unit, energy above the lowest 0 meV/atom
   Ca: 6 O at 2.17–2.25 Å
   Mg: 6 O at 2.02–2.17 Å
   Cu: 6 O at 1.95–2.17 Å
   O: 0 to 2 Cu at 1.95–2.17 Å, 4 to 6 Mg at 2.02–2.17 Å, 0 to 2 Ca at 2.17–2.25 Å

B) P4/mmm, 157.4 Å³ per formula unit, energy above the lowest 8 meV/atom
   Ca: 6 O at 2.16–2.23 Å
   Mg: 6 O at 1.98–2.16 Å
   Cu: 6 O at 2.09–2.16 Å
   O: 2 to 6 Mg at 1.98–2.16 Å, 0 to 2 Ca at 2.16–2.23 Å, 0 to 2 Cu at 2.09–2.16 Å

* * *

CaMg6FeO8 polymorphs

a) P4/mmm, 158.9 Å³ per formula unit, energy above the lowest 0 meV/atom
   Ca: 6 O at 2.16–2.26 Å
   Mg: 6 O at 2.00–2.18 Å
   Fe: 6 O at 2.15 Å
   O: 2 to 6 Mg at 2.00–2.18 Å, 0 to 2 Ca at 2.16–2.26 Å, 0 to 2 Fe at 2.15 Å
b) P4/mmm, 159.7 Å³ per formula unit, energy above the lowest 11 meV/atom
   Ca: 6 O at 2.17–2.24 Å
   Mg: 6 O at 2.07–2.19 Å
   Fe: 6 O at 2.02–2.17 Å
   O: 0 to 2 Fe at 2.02–2.17 Å, 4 to 6 Mg at 2.07–2.19 Å, 0 to 2 Ca at 2.17–2.24 Å

* * *

CaMg6Ga polymorphs (±5 kJ/mol)

1) Amm2, 188.3 Å³ per formula unit, relative energy 0.0 kJ/mol; a = 5.103 Å, b = 6.261 Å, c = 11.784 Å
   Ca (0.500, 0.000, 0.179): 2 Ga at 3.15 Å, 10 Mg at 3.20–3.37 Å
   Mg (0.500, 0.251, 0.425): 1 Ga at 3.09 Å, 8 Mg at 3.11–3.25 Å, 2 Ca at 3.30–3.37 Å
   Mg (0.000, 0.746, 0.078): 8 Mg at 3.09–3.50 Å, 2 Ga at 3.10 Å, 2 Ca at 3.23 Å
   Mg (0.000, 0.000, 0.343): 10 Mg at 3.15–3.50 Å, 2 Ca at 3.20 Å
   Mg (0.000, 0.500, 0.318): 10 Mg at 3.15–3.46 Å, 2 Ga at 3.22 Å
   Ga (0.500, 0.500, 0.151): 8 Mg at 3.09–3.22 Å, 2 Ca at 3.15 Å

2) Amm2, 188.6 Å³ per formula unit, relative energy 2.6 kJ/mol; a = 5.036 Å, b = 6.498 Å, c = 11.527 Å
   Ca (0.000, 0.000, 0.180): 2 Ga at 3.11 Å, 10 Mg at 3.23–3.39 Å
   Mg (0.000, 0.751, 0.422): 8 Mg at 3.07–3.41 Å, 2 Ga at 3.15 Å, 2 Ca at 3.23–3.39 Å
   Mg (0.000, 0.500, 0.163): 10 Mg at 3.13–3.41 Å, 2 Ca at 3.26 Å
   Mg (0.500, 0.258, 0.074): 8 Mg at 3.07–3.35 Å, 1 Ga at 3.14 Å, 2 Ca at 3.26 Å
   Mg (0.500, 0.500, 0.324): 10 Mg at 3.13–3.33 Å, 2 Ga at 3.25 Å
   Ga (0.500, 0.000, 0.338): 2 Ca at 3.11 Å, 8 Mg at 3.14–3.25 Å